Relaxed crystal structure (calculated, ±0.05 eV/atom)

Zr3Sn
Space group Pm-3n (No. 223), 8 atoms in the conventional cell
Cell: a = 5.590 Å
Zr ×6; neighbours 10 Zr at 2.80–3.42 Å, 4 Sn at 3.12 Å
Sn ×2; neighbours 12 Zr at 3.12 Å
Volume 87.3 Å³ per formula unit, formation energy -0.428 eV/atom
Same arrangement of atoms: Mo3Os, Zr3Hg, V3Sb, Ti3Pt